Reaction energies between solids at 0 K (computed)

3 BeCl2 + Y2Te3 ⟶ 3 BeTe + 2 YCl3
Formation energies (eV): BeCl2 -5.19075; Y2Te3 -8.41335; BeTe -1.11702; YCl3 -10.54984.
ΔE = 3×(-1.11702) + 2×(-10.54984) − 3×(-5.19075) − 1×(-8.41335) ≈ -0.47 ± 0.4 eV

AlI3 + YN ⟶ AlN + YI3
Formation energies (eV): AlI3 -3.14; YN -3.85; AlN -3.26; YI3 -6.54.
ΔE = 1×(-3.26) + 1×(-6.54) − 1×(-3.14) − 1×(-3.85) = -2.81 ± 0.2 eV

Ga2Te3 + 2 YBr3 ⟶ 2 GaBr3 + Y2Te3
Formation energies (eV): Ga2Te3 -2.044; YBr3 -8.644; GaBr3 -3.870; Y2Te3 -8.413.
ΔE = 2×(-3.870) + 1×(-8.413) − 1×(-2.044) − 2×(-8.644) ≈ 3.18 ± 0.4 eV

Polymorphs of BeCl2 (±0.5 kcal/mol)

a) P3_221, 96.6 Å³ per formula unit, energy above the lowest 3.1 kcal/mol; a = 11.098 Å, c = 8.152 Å
   Be: 4 Cl at 2.01–2.04 Å
   Cl: 2 Be at 2.01–2.04 Å
b) P1, 75.1 Å³ per formula unit, energy above the lowest 8.0 kcal/mol; a = 9.196 Å, b = 9.390 Å, c = 10.446 Å, α = 91.8 °, β = 91.9 °, γ = 90.2 °
   Be: 3 to 4 Cl at 1.84–2.27 Å
   Cl: 1 to 3 Be at 1.84–2.27 Å
c) I4_1/acd, 62.0 Å³ per formula unit, energy above the lowest 0.0 kcal/mol; a = 10.495 Å, c = 18.007 Å
   Be: 4 Cl at 2.02 Å
   Cl: 2 Be at 2.02 Å

Lowest-energy products of mixtures of solids, 0 K

BeCl2 + Co: no products of lower energy found
Np2O5 + Au: no products of lower energy found
LaBr3 + PrBr3: no products of lower energy found
NbF5 + BaF2: no products of lower energy found
BeTe + Lu2Te3: no products of lower energy found
RhCl3 + Hg2Cl2: no products of lower energy found
Cr2Se3 + 3 Ca → 2 Cr + 3 CaSe   -237 ± 7 kcal/mol
9 In2Te3 + 9 U → 2 In + 4 In4Te3 + 3 U3Te5   -437 ± 40 kcal/mol